Lowest-energy products of mixtures of solids, 0 K (computed)

Cr2Te3 + Y2Te3: no products of lower energy found
PbTe + Ni: no products of lower energy found
Rb2O + ThO2: no products of lower energy found
Pr2Te3 + CdTe: no products of lower energy found
2 InI3 + Fe ⟶ FeI2 + 2 InI2   -9 ± 17 kJ/mol
2 BI3 + 3 Be ⟶ 2 B + 3 BeI2   -550 ± 20 kJ/mol
RbF + SrF2: no products of lower energy found
Sm2Se3 + Th ⟶ 2 SmSe + ThSe   -156 ± 20 kJ/mol